## Crystal structures (calculated, ±0.05 eV per atom)

Ti4S8Br6O
Space group P2_1/c (No. 14), 76 atoms in the conventional cell
Cell: a = 9.147 Å, b = 11.113 Å, c = 18.824 Å, β = 91.81 °
Ti ×4 at 0.3834 0.6809 0.8787
Ti ×4 at 0.9763 0.2016 0.1626
Ti ×4 at 0.8653 0.2906 0.0132
Ti ×4 at 0.2931 0.5484 0.3879
S ×4 at 0.0349 0.4893 0.3613
S ×4 at 0.6071 0.3599 0.9958
S ×4 at 0.4693 0.6387 0.3128
S ×4 at 0.8424 0.4631 0.7230
S ×4 at 0.5294 0.8490 0.9181
S ×4 at 0.0618 0.3705 0.0859
S ×4 at 0.1022 0.3011 0.5524
S ×4 at 0.2515 0.5267 0.9506
Br ×4 at 0.0569 0.8350 0.6034
Br ×4 at 0.6164 0.6521 0.5992
Br ×4 at 0.1756 0.2108 0.2451
Br ×4 at 0.8056 0.3594 0.2286
Br ×4 at 0.5673 0.9531 0.3404
Br ×4 at 0.7736 0.4281 0.4753
O ×4 at 0.7907 0.2148 0.1017
Volume 478.1 Å³ per formula unit, formation energy -23.85 eV per formula unit

---

LiBaCrF6
Space group P2_1/c (No. 14), 36 atoms in the conventional cell
Cell: a = 5.337 Å, b = 10.356 Å, c = 8.574 Å, β = 91.11 °
Ba ×4 at 0.3010 0.6854 0.5032
Li ×4 at 0.7584 0.9088 0.3214
Cr ×4 at 0.7595 0.9118 0.7310
F ×4 at 0.4004 0.2480 0.7417
F ×4 at 0.5406 0.0054 0.2018
F ×4 at 0.8978 0.0808 0.7068
F ×4 at 0.6577 0.6054 0.0208
F ×4 at 0.0750 0.8376 0.6948
F ×4 at 0.1657 0.4082 0.5508
Volume 118.5 Å³ per formula unit, formation energy -31.41 eV per formula unit

---

Sm2Ru3Ge
Space group R-3m (No. 166), 18 atoms in the conventional cell
Cell: a = 5.500 Å, c = 12.220 Å
Sm ×6 at 0.6667 0.3333 0.7066
Ge ×3 at 0.3333 0.6667 0.6667
Ru ×9 at 0.6667 0.8333 0.8333
Volume 106.7 Å³ per formula unit, formation energy -2.62 eV per formula unit
Same arrangement of atoms: Y2Co3Al, Pr2Rh3Ge, Tb2FeAl3, Zr2CoAl3

---

LiSb3O8
Space group P2_1/c (No. 14), 24 atoms in the conventional cell
Cell: a = 5.585 Å, b = 4.682 Å, c = 10.223 Å, β = 96.43 °
Li ×2 at 0.0000 0.0000 0.0000
Sb ×2 at 0.5000 0.0000 0.5000
Sb ×4 at 0.2363 0.4795 0.2511
O ×4 at 0.2357 0.8291 0.5816
O ×4 at 0.4795 0.7180 0.8260
O ×4 at 0.2819 0.2067 0.9202
O ×4 at 0.9871 0.6920 0.3242
Volume 132.8 Å³ per formula unit, formation energy -20.98 eV per formula unit

* * *

## Crystal structure (±3 kJ/mol per atom)

### Xe2SbF9
Space group Cc (No. 9), 48 atoms in the conventional cell
Cell: a = 14.375 Å, b = 8.120 Å, c = 9.871 Å, β = 130.30 °
Sb ×4 at 0.9043 0.8755 0.8061; neighbours 6 F at 1.88 Å
Xe ×4 at 0.0771 0.5844 0.3329; neighbours 2 F at 1.92–2.16 Å
Xe ×4 at 0.2106 0.9032 0.7613; neighbours 2 F at 1.92–2.15 Å
F ×4 at 0.0593 0.8453 0.8736; neighbours 1 Sb at 1.88 Å
F ×4 at 0.3770 0.1470 0.7651; neighbours 1 Sb at 1.89 Å
F ×4 at 0.8352 0.9038 0.5688; neighbours 1 Sb at 1.88 Å
F ×4 at 0.7436 0.4279 0.4238; neighbours 1 Xe at 1.92 Å
F ×4 at 0.6779 0.7869 0.0829; neighbours 2 Xe at 2.15 Å
F ×4 at 0.9974 0.5387 0.6166; neighbours 1 Xe at 1.92 Å
F ×4 at 0.7495 0.1003 0.2389; neighbours 1 Sb at 1.88 Å
F ×4 at 0.9756 0.1572 0.5443; neighbours 1 Sb at 1.88 Å
F ×4 at 0.9358 0.8973 0.3499; neighbours 1 Sb at 1.88 Å
Volume 219.7 Å³ per formula unit, formation energy -1712 kJ/mol